## Crystal structures (computed, ±0.03 eV/atom)

### La4RuI5
Space group P-1 (No. 2), 10 atoms in the conventional cell
Cell: a = 4.273 Å, b = 9.248 Å, c = 9.968 Å, α = 103.94 °, β = 102.18 °, γ = 90.95 °
La ×2 at 0.1429 0.0773 0.2880; neighbours 5 I at 3.26–3.45 Å
La ×2 at 0.4861 0.2146 0.0020; neighbours 4 I at 3.26–3.41 Å
Ru ×1 at 0.0000 0.0000 0.0000
I ×2 at 0.3334 0.1767 0.6535; neighbours 4 La at 3.32–3.45 Å
I ×2 at 0.3242 0.6465 0.6562; neighbours 3 La at 3.26–3.28 Å
I ×1 at 0.0000 0.5000 0.0000; neighbours 4 La at 3.39–3.41 Å
Volume 372.7 Å³ per formula unit, formation energy -1.291 eV/atom

### La3Si2S8I
Space group C2/c (No. 15), 56 atoms in the conventional cell
Cell: a = 15.984 Å, b = 7.890 Å, c = 10.886 Å, β = 97.78 °
La ×4 at 0.5000 0.0942 0.7500; neighbours 8 S at 2.91–3.27 Å, 1 I at 3.31 Å
La ×8 at 0.6968 0.6198 0.6805; neighbours 8 S at 2.94–3.09 Å, 1 I at 3.44 Å
Si ×8 at 0.8401 0.5366 0.9699; neighbours 4 S at 2.10–2.12 Å
S ×8 at 0.5679 0.1518 0.0438; neighbours 1 Si at 2.11 Å, 3 La at 2.98–3.27 Å
S ×8 at 0.6503 0.1014 0.3412; neighbours 1 Si at 2.10 Å, 3 La at 2.91–3.04 Å
S ×8 at 0.6459 0.2430 0.6477; neighbours 1 Si at 2.10 Å, 3 La at 2.96–3.09 Å
S ×8 at 0.7812 0.9297 0.5853; neighbours 1 Si at 2.12 Å, 3 La at 2.94–3.04 Å
I ×4 at 0.5000 0.4859 0.2500; neighbours 3 La at 3.31–3.44 Å
Volume 340.0 Å³ per formula unit, formation energy -1.791 eV/atom

### La3SbI3
Space group I4_132 (No. 214), 56 atoms in the conventional cell
Cell: a = 12.744 Å
La ×24 at 0.3841 0.6341 0.6250; neighbours 2 Sb at 3.07 Å, 4 I at 3.31 Å
Sb ×8 at 0.8750 0.6250 0.3750; neighbours 6 La at 3.07 Å
I ×24 at 0.6156 0.6344 0.1250; neighbours 4 La at 3.31 Å
Volume 258.7 Å³ per formula unit, formation energy -1.493 eV/atom

### LaSiI
Space group P-3m1 (No. 164), 6 atoms in the conventional cell
Cell: a = 4.192 Å, c = 11.781 Å
La ×2 at 0.0000 0.0000 0.1737; neighbours 6 Si at 3.13–3.21 Å, 3 I at 3.25 Å
Si ×2 at 0.3333 0.6667 0.0052; neighbours 3 Si at 2.42 Å, 6 La at 3.13–3.21 Å
I ×2 at 0.3333 0.6667 0.6420; neighbours 3 La at 3.25 Å
Volume 89.6 Å³ per formula unit, formation energy -1.237 eV/atom